# Crystal structures (computed, ±0.04 eV/atom)

CsLiAcO3
Space group Cm (No. 8), 12 atoms in the conventional cell
Cell: a = 7.682 Å, b = 6.171 Å, c = 4.877 Å, β = 97.43 °
Cs ×2 at 0.9733 0.0000 0.0730
Li ×2 at 0.3204 0.0000 0.8438
Ac ×2 at 0.5820 0.0000 0.5012
O ×2 at 0.5493 0.0000 0.0081
O ×4 at 0.2875 0.8118 0.5368
Volume 114.6 Å³ per formula unit, formation energy -2.139 eV/atom

Ca2Ti3O8
Space group C2/m (No. 12), 26 atoms in the conventional cell
Cell: a = 11.106 Å, b = 6.045 Å, c = 5.033 Å, β = 110.46 °
Ca ×4 at 0.2253 0.5000 0.1619
Ti ×2 at 0.0000 0.0000 0.0000
Ti ×4 at 0.0000 0.7340 0.5000
O ×4 at 0.3960 0.0000 0.5466
O ×4 at 0.4005 0.5000 0.5946
O ×8 at 0.1036 0.2203 0.8934
Volume 158.3 Å³ per formula unit, formation energy -3.408 eV/atom

Li3NiB2O6
Space group P-1 (No. 2), 24 atoms in the conventional cell
Cell: a = 4.890 Å, b = 6.205 Å, c = 7.908 Å, α = 74.39 °, β = 89.24 °, γ = 89.55 °
Li ×2 at 0.1765 0.8988 0.9277
Li ×2 at 0.3224 0.0402 0.2626
Li ×2 at 0.3286 0.7394 0.6109
Ni ×2 at 0.1549 0.5559 0.2755
B ×2 at 0.1610 0.1706 0.5729
B ×2 at 0.3348 0.3224 0.9111
O ×2 at 0.1128 0.7726 0.3987
O ×2 at 0.2037 0.4806 0.7779
O ×2 at 0.2043 0.1617 0.0310
O ×2 at 0.2792 0.2809 0.4115
O ×2 at 0.2939 0.0061 0.6864
O ×2 at 0.3797 0.6656 0.0893
Volume 115.5 Å³ per formula unit, formation energy -2.203 eV/atom

NiNb2S4
Space group Pnma (No. 62), 28 atoms in the conventional cell
Cell: a = 10.188 Å, b = 3.308 Å, c = 16.425 Å
Nb ×4 at 0.0562 0.7500 0.5755
Nb ×4 at 0.1369 0.7500 0.0586
Ni ×4 at 0.1415 0.7500 0.2218
S ×4 at 0.3368 0.7500 0.9804
S ×4 at 0.2654 0.7500 0.6579
S ×4 at 0.0405 0.7500 0.9170
S ×4 at 0.0172 0.7500 0.3256
Volume 138.4 Å³ per formula unit, formation energy -0.801 eV/atom


# Crystal structures (±0.05 eV/atom)

Rb2LaCl5
Space group Pnma (No. 62), 32 atoms in the conventional cell
Cell: a = 12.992 Å, b = 8.954 Å, c = 8.116 Å
Rb ×8 at 0.6712 0.4939 0.5540; neighbours 9 Cl at 3.23–3.95 Å
La ×4 at 0.9941 0.7500 0.5741; neighbours 7 Cl at 2.80–2.89 Å
Cl ×4 at 0.7043 0.7500 0.8380; neighbours 1 La at 2.82 Å, 4 Rb at 3.23–3.28 Å
Cl ×4 at 0.8192 0.7500 0.3730; neighbours 1 La at 2.80 Å, 4 Rb at 3.33–3.39 Å
Cl ×4 at 0.9920 0.7500 0.9211; neighbours 1 La at 2.82 Å, 4 Rb at 3.23–3.27 Å
Cl ×8 at 0.9238 0.0429 0.6661; neighbours 2 La at 2.88–2.89 Å, 3 Rb at 3.41–3.95 Å
Volume 236.0 Å³ per formula unit, formation energy -2.568 eV/atom

LiCo2CuO6
Space group Cm (No. 8), 20 atoms in the conventional cell
Cell: a = 12.858 Å, b = 2.767 Å, c = 5.603 Å, β = 102.28 °
Li ×2 at 0.1831 0.5000 0.8691; neighbours 6 O at 2.07–2.20 Å
Co ×2 at 0.0027 0.0000 0.9982; neighbours 6 O at 1.83–1.91 Å
Co ×2 at 0.1537 0.5000 0.3525; neighbours 6 O at 1.83–1.90 Å
Cu ×2 at 0.3397 0.0000 0.6336; neighbours 6 O at 1.85–2.31 Å
O ×2 at 0.0162 0.5000 0.7927; neighbours 2 Co at 1.83 Å, 1 Li at 2.10 Å, 1 Cu at 2.26 Å
O ×2 at 0.3047 0.5000 0.4115; neighbours 2 Cu at 1.85 Å, 1 Co at 1.90 Å
O ×2 at 0.1512 0.0000 0.1199; neighbours 3 Co at 1.89 Å, 2 Li at 2.07 Å
O ×2 at 0.3534 0.5000 0.8631; neighbours 2 Cu at 1.87 Å, 1 Co at 1.91 Å, 1 Li at 2.20 Å
O ×2 at 0.1565 0.0000 0.5686; neighbours 2 Co at 1.83 Å, 2 Li at 2.15 Å, 1 Cu at 2.31 Å
O ×2 at 0.0052 0.5000 0.2241; neighbours 3 Co at 1.87–1.89 Å
Volume 97.4 Å³ per formula unit, formation energy -1.024 eV/atom

MgSn5
Space group P-62m (No. 189), 6 atoms in the conventional cell
Cell: a = 5.671 Å, c = 5.443 Å
Mg ×1 at 0.0000 0.0000 0.5000; neighbours 12 Sn at 3.27–3.29 Å
Sn ×3 at 0.6725 0.0000 0.0000; neighbours 10 Sn at 3.22–3.32 Å, 2 Mg at 3.29 Å
Sn ×2 at 0.6667 0.3333 0.5000; neighbours 9 Sn at 3.27–3.32 Å, 3 Mg at 3.27 Å
Volume 151.6 Å³ per formula unit, formation energy 0.032 eV/atom